TlMgScMo2O8 polymorphs (calculated, from a machine-learned potential, ±8 kJ/mol)

A) P1, 201.9 Å³ per formula unit, energy above the lowest 3.7 kJ/mol; a = 5.426 Å, b = 5.552 Å, c = 7.443 Å, α = 87.6 °, β = 84.8 °, γ = 64.7 °
   Mg: 4 O at 1.94–2.06 Å
   Sc: 6 O at 2.03–2.23 Å
   Tl: 7 O at 2.77–3.12 Å
   Mo: 4 O at 1.72–2.06 Å
   O: 1 Mo at 1.72–2.06 Å, 0 to 1 Sc at 2.03–2.23 Å, 0 to 1 Mg at 1.94–2.06 Å, 0 to 1 Tl at 2.77–3.12 Å

B) P1, 199.2 Å³ per formula unit, energy above the lowest 0.0 kJ/mol; a = 5.223 Å, b = 5.628 Å, c = 8.059 Å, α = 71.0 °, β = 71.6 °, γ = 65.4 °
   Mg: 4 O at 1.91–2.03 Å
   Sc: 6 O at 2.02–2.19 Å
   Tl: 5 O at 2.55–3.11 Å
   Mo: 5 O at 1.77–2.35 Å
   O: 1 to 2 Mo at 1.77–2.35 Å, 0 to 1 Mg at 1.91–2.03 Å, 0 to 1 Sc at 2.02–2.19 Å, 0 to 1 Tl at 2.55–3.11 Å

* * *

TlMgV4O10 polymorphs (±2 kcal/mol)

A) Cm, 217.0 Å³ per formula unit, energy above the lowest 0.0 kcal/mol; a = 11.188 Å, b = 3.788 Å, c = 10.369 Å, β = 99.1 °
   Mg: 5 O at 1.97–2.13 Å
   Tl: 8 O at 2.89–2.97 Å
   V: 5 O at 1.60–2.02 Å, 0 to 2 V at 2.78 Å
   O: 1 to 3 V at 1.60–2.02 Å, 0 to 2 Tl at 2.89–2.97 Å, 0 to 2 Mg at 1.97–2.13 Å
B) Cm, 194.4 Å³ per formula unit, energy above the lowest 0.9 kcal/mol; a = 12.125 Å, b = 3.765 Å, c = 9.429 Å, β = 115.4 °
   Mg: 5 O at 2.01–2.26 Å
   Tl: 6 O at 2.52–2.76 Å
   V: 6 O at 1.63–2.22 Å
   O: 1 to 4 V at 1.63–2.22 Å, 0 to 2 Mg at 2.01–2.26 Å, 0 to 2 Tl at 2.52–2.76 Å
C) Cm, 192.6 Å³ per formula unit, energy above the lowest 6.9 kcal/mol; a = 12.145 Å, b = 3.732 Å, c = 9.990 Å, β = 121.7 °
   Mg: 5 O at 1.99–2.24 Å
   Tl: 7 O at 2.48–3.12 Å
   V: 6 O at 1.64–2.32 Å
   O: 1 to 4 V at 1.64–2.32 Å, 0 to 2 Mg at 1.99–2.24 Å, 0 to 2 Tl at 2.48–3.12 Å

* * *

TlMnO3 polymorphs (±7 meV/atom)

1) P6_3cm, 60.6 Å³ per formula unit, energy above the lowest 0 meV/atom
   Mn: 5 O at 1.89–2.01 Å
   Tl: 7 O at 2.24–2.66 Å
   Tl: 7 O at 2.26–2.45 Å
   O: 1 Mn at 1.90 Å, 3 Tl at 2.24–2.28 Å
   O: 1 Mn at 1.89 Å, 3 Tl at 2.26 Å
   O: 3 Mn at 1.99 Å, 1 Tl at 2.66 Å
   O: 3 Mn at 2.01 Å, 1 Tl at 2.45 Å
2) P2_1/c, 57.2 Å³ per formula unit, energy above the lowest 13 meV/atom
   Mn: 6 O at 1.92–2.23 Å
   Mn: 6 O at 1.91–2.21 Å
   Tl: 9 O at 2.11–3.10 Å
   O: 2 Mn at 1.92–1.94 Å, 3 Tl at 2.17–2.95 Å
   O: 2 Mn at 1.91–2.21 Å, 3 Tl at 2.11–3.10 Å
   O: 2 Mn at 1.92–2.23 Å, 3 Tl at 2.11–2.98 Å
3) R-3, 61.8 Å³ per formula unit, energy above the lowest 93 meV/atom
   Mn: 6 O at 1.90–1.92 Å
   Tl: 6 O at 2.23–2.78 Å
   O: 2 Mn at 1.90–1.92 Å, 2 Tl at 2.23–2.78 Å
4) P2_1/c, 56.7 Å³ per formula unit, energy above the lowest 22 meV/atom
   Mn: 6 O at 1.93–2.10 Å
   Mn: 6 O at 1.96–2.17 Å
   Tl: 8 O at 2.13–2.92 Å
   O: 2 Mn at 1.95–2.17 Å, 2 Tl at 2.14–2.38 Å
   O: 2 Mn at 1.96–1.98 Å, 3 Tl at 2.14–2.92 Å
   O: 2 Mn at 1.93–2.10 Å, 3 Tl at 2.13–2.83 Å
5) Pnma, 55.9 Å³ per formula unit, energy above the lowest 11 meV/atom
   Mn: 6 O at 1.90–2.15 Å
   Tl: 8 O at 2.20–2.68 Å
   O: 2 Mn at 2.01 Å, 2 Tl at 2.21–2.28 Å
   O: 2 Mn at 1.90–2.15 Å, 3 Tl at 2.20–2.68 Å

* * *

TlN polymorphs (±1.3 kJ/mol)

A) Fm-3m, 28.4 Å³ per formula unit, relative energy 43.3 kJ/mol; a = 4.841 Å
   Tl (0.500, 0.500, 0.500): 6 N at 2.42 Å
   N (0.000, 0.000, 0.000): 6 Tl at 2.42 Å
B) P6_3mc, 34.2 Å³ per formula unit, relative energy 0.0 kJ/mol; a = 3.650 Å, c = 5.923 Å
   Tl (0.667, 0.333, 0.501): 4 N at 2.23 Å
   N (0.667, 0.333, 0.124): 4 Tl at 2.23 Å
C) F-43m, 34.2 Å³ per formula unit, relative energy 1.2 kJ/mol; a = 5.153 Å
   Tl (0.000, 0.500, 0.500): 4 N at 2.23 Å
   N (0.750, 0.250, 0.250): 4 Tl at 2.23 Å

* * *

TlNO2 polymorphs (±0.6 kcal/mol)

A) P3_121, 64.8 Å³ per formula unit, relative energy 0.0 kcal/mol
   Tl: 6 O at 2.81–3.11 Å
   N: 2 O at 1.26 Å
   O: 1 N at 1.26 Å, 3 Tl at 2.81–3.11 Å

B) P1, 66.6 Å³ per formula unit, relative energy 0.7 kcal/mol
   Tl: 7 O at 2.80–3.11 Å
   N: 2 O at 1.26 Å
   O: 1 N at 1.26 Å, 4 Tl at 2.88–3.11 Å
   O: 1 N at 1.26 Å, 3 Tl at 2.80–3.08 Å

* * *

TlNbV2O8 polymorphs (±1.9 kcal/mol)

a) Pnma, 180.9 Å³ per formula unit, relative energy 1.4 kcal/mol
   Nb: 6 O at 1.94–2.00 Å
   Tl: 6 O at 2.70–3.09 Å
   V: 4 O at 1.61–1.77 Å
   O: 1 V at 1.61–1.77 Å, 0 to 1 Nb at 1.94–2.00 Å, 0 to 3 Tl at 2.70–3.09 Å
b) Pnma, 178.1 Å³ per formula unit, relative energy 0.0 kcal/mol
   Nb: 6 O at 1.92–2.01 Å
   Tl: 7 O at 2.66–3.09 Å
   V: 4 O at 1.61–1.78 Å
   O: 1 V at 1.61–1.78 Å, 0 to 1 Nb at 1.92–2.01 Å, 0 to 2 Tl at 2.66–3.09 Å